Crystal structure (computed, machine-learned potential, ±0.03 eV per atom)

V5O12
Space group P1 (No. 1), 17 atoms in the conventional cell
Cell: a = 4.815 Å, b = 4.959 Å, c = 8.976 Å, α = 85.29 °, β = 89.43 °, γ = 68.19 °
V ×1 at 0.9038 0.0108 0.4851
V ×1 at 0.9686 0.5410 0.7845
V ×1 at 0.5190 0.9231 0.2220
V ×1 at 0.5659 0.5806 0.5161
V ×1 at 0.3935 0.3634 0.0069
O ×1 at 0.0846 0.7233 0.9019
O ×1 at 0.7131 0.0775 0.0855
O ×1 at 0.8062 0.7249 0.3530
O ×1 at 0.7326 0.8165 0.6238
O ×1 at 0.6920 0.4840 0.8715
O ×1 at 0.4589 0.6817 0.1303
O ×1 at 0.6206 0.2656 0.3824
O ×1 at 0.2961 0.5619 0.6243
O ×1 at 0.2922 0.2075 0.8622
O ×1 at 0.1929 0.2885 0.1496
O ×1 at 0.2545 0.9166 0.3942
O ×1 at 0.9270 0.2547 0.6066
Volume 198.3 Å³ per formula unit, formation energy -38.27 eV per formula unit

* * *

Crystal structures

V2O3
Space group R-3 (No. 148), 30 atoms in the conventional cell
Cell: a = 5.942 Å, c = 16.783 Å
V ×6; neighbours 3 O at 1.83 Å, 1 V at 2.12 Å
V ×6; neighbours 3 O at 1.72 Å, 1 V at 2.54 Å
O ×18; neighbours 2 V at 1.72–1.83 Å
Volume 85.5 Å³ per formula unit, formation energy -9.83 eV per formula unit

---

V2O5
Space group P1 (No. 1), 105 atoms in the conventional cell
Cell: a = 11.502 Å, b = 11.802 Å, c = 12.081 Å, α = 82.74 °, β = 82.45 °, γ = 81.90 °
V: neighbours 4 to 7 O at 1.57–2.57 Å, 0 to 1 V at 2.69–2.85 Å
O: neighbours 1 to 3 V at 1.57–2.57 Å, 0 to 1 O at 1.39–1.41 Å
Volume 106.6 Å³ per formula unit, formation energy -15.17 eV per formula unit

---

V2O3
Space group Pbca (No. 61), 40 atoms in the conventional cell
Cell: a = 5.017 Å, b = 5.325 Å, c = 14.707 Å
V ×8; neighbours 6 O at 1.95–2.06 Å, 1 V at 2.77 Å
V ×8; neighbours 6 O at 1.97–2.12 Å, 1 V at 2.77 Å
O ×8; neighbours 4 V at 1.97–2.12 Å
O ×8; neighbours 4 V at 1.95–2.09 Å
O ×8; neighbours 4 V at 1.95–2.05 Å
Volume 49.1 Å³ per formula unit, formation energy -12.69 eV per formula unit

---

V5O9
Space group P-1 (No. 2), 28 atoms in the conventional cell
Cell: a = 5.475 Å, b = 6.946 Å, c = 8.374 Å, α = 70.33 °, β = 74.70 °, γ = 71.70 °
V ×2; neighbours 6 O at 1.72–2.14 Å, 1 V at 2.79 Å
V ×2; neighbours 6 O at 1.73–2.17 Å, 1 V at 2.79 Å
V ×2; neighbours 6 O at 1.89–2.06 Å
V ×2; neighbours 6 O at 1.75–2.18 Å, 1 V at 2.87 Å
V ×1; neighbours 6 O at 1.94–1.97 Å, 2 V at 2.87 Å
V ×1; neighbours 6 O at 1.93–2.02 Å
O ×2; neighbours 3 V at 1.73–2.18 Å
O ×2; neighbours 3 V at 1.88–1.97 Å
O ×2; neighbours 3 V at 1.75–2.03 Å
O ×2; neighbours 3 V at 1.89–1.94 Å
O ×2; neighbours 3 V at 1.89–1.94 Å
O ×2; neighbours 4 V at 1.95–2.17 Å
O ×2; neighbours 3 V at 1.72–2.06 Å
O ×2; neighbours 4 V at 1.97–2.14 Å
O ×2; neighbours 4 V at 1.99–2.10 Å
Volume 140.1 Å³ per formula unit, formation energy -35.37 eV per formula unit

---

V2O5
Space group P1 (No. 1), 105 atoms in the conventional cell
Cell: a = 11.080 Å, b = 11.710 Å, c = 11.779 Å, α = 94.45 °, β = 91.02 °, γ = 96.96 °
V: neighbours 4 to 6 O at 1.58–2.64 Å, 0 to 1 V at 2.66–2.72 Å
O: neighbours 1 to 3 V at 1.58–2.64 Å, 0 to 1 O at 1.41–1.45 Å
Volume 100.8 Å³ per formula unit, formation energy -15.10 eV per formula unit

---

VO2
Space group C2/m (No. 12), 12 atoms in the conventional cell
Cell: a = 4.888 Å, b = 3.011 Å, c = 9.680 Å, β = 90.30 °
V ×2; neighbours 6 O at 1.85–1.98 Å, 4 V at 2.87 Å
V ×2; neighbours 6 O at 1.86–1.98 Å, 4 V at 2.87 Å
O ×4; neighbours 3 V at 1.85–1.98 Å
O ×4; neighbours 3 V at 1.86–1.98 Å
Volume 35.6 Å³ per formula unit, formation energy -6.85 eV per formula unit

---

V6O13
Space group Pc (No. 7), 38 atoms in the conventional cell
Cell: a = 10.051 Å, b = 3.696 Å, c = 11.970 Å, β = 100.95 °
V ×2; neighbours 6 O at 1.65–2.27 Å
V ×2; neighbours 6 O at 1.64–2.27 Å
V ×2; neighbours 6 O at 1.65–2.19 Å
V ×2; neighbours 6 O at 1.66–2.19 Å
V ×2; neighbours 6 O at 1.67–2.04 Å
V ×2; neighbours 6 O at 1.64–2.27 Å
O ×2; neighbours 3 V at 1.91 Å
O ×2; neighbours 3 V at 1.91–1.96 Å
O ×2; neighbours 4 V at 1.93–2.19 Å
O ×2; neighbours 2 V at 1.64–1.93 Å
O ×2; neighbours 2 V at 1.65–1.98 Å
O ×2; neighbours 2 V at 1.65–1.97 Å
O ×2; neighbours 3 V at 1.72–2.27 Å
O ×2; neighbours 3 V at 1.67–2.27 Å
O ×2; neighbours 3 V at 1.91–1.95 Å
O ×2; neighbours 4 V at 1.93–2.19 Å
O ×2; neighbours 2 V at 1.64–1.97 Å
O ×2; neighbours 2 V at 1.66–1.95 Å
O ×2; neighbours 3 V at 1.72–2.27 Å
Volume 218.3 Å³ per formula unit, formation energy -46.27 eV per formula unit

---

VO2
Space group P1 (No. 1), 18 atoms in the conventional cell
Cell: a = 5.480 Å, b = 6.061 Å, c = 6.121 Å, α = 83.92 °, β = 88.36 °, γ = 89.48 °
V ×1; neighbours 6 O at 1.68–2.24 Å
V ×1; neighbours 6 O at 1.76–2.19 Å
V ×1; neighbours 6 O at 1.79–2.23 Å
V ×1; neighbours 6 O at 1.69–2.10 Å
V ×1; neighbours 6 O at 1.82–2.29 Å
V ×1; neighbours 6 O at 1.73–2.10 Å
O ×1; neighbours 3 V at 1.87–1.95 Å
O ×1; neighbours 3 V at 1.87–2.00 Å
O ×1; neighbours 3 V at 1.79–2.10 Å
O ×1; neighbours 3 V at 1.90–1.95 Å
O ×1; neighbours 3 V at 1.88–1.94 Å
O ×1; neighbours 3 V at 1.84–2.10 Å
O ×1; neighbours 3 V at 1.82–2.24 Å
O ×1; neighbours 3 V at 1.73–2.19 Å
O ×1; neighbours 3 V at 1.69–2.23 Å
O ×1; neighbours 3 V at 1.85–1.95 Å
O ×1; neighbours 3 V at 1.76–2.07 Å
O ×1; neighbours 3 V at 1.68–2.29 Å
Volume 33.7 Å³ per formula unit, formation energy -7.23 eV per formula unit